Crystal structures (computed, from a machine-learned potential, ±5 kJ/mol per atom)

### OsN5Cl3
Space group Pnma (No. 62), 36 atoms in the conventional cell
Cell: a = 15.254 Å, b = 5.916 Å, c = 7.232 Å
Os ×4 at 0.3420 0.2500 0.8980; neighbours 4 N at 1.70–1.94 Å
N ×4 at 0.2832 0.2500 0.6989; neighbours 1 Os at 1.70 Å
N ×4 at 0.2707 0.2500 0.0786; neighbours 1 Os at 1.70 Å
N ×8 at 0.4060 0.5322 0.9247; neighbours 1 Cl at 1.56 Å, 1 Os at 1.94 Å
N ×4 at 0.5397 0.2500 0.6756; neighbours 2 Cl at 1.69 Å
Cl ×4 at 0.5986 0.2500 0.1973; neighbours 2 N at 1.56 Å
Cl ×8 at 0.0993 0.4840 0.8743; neighbours 1 N at 1.69 Å
Volume 163.2 Å³ per formula unit, formation energy 1291 kJ/mol

---

### ZrFeCo
Space group Imma (No. 74), 12 atoms in the conventional cell
Cell: a = 4.887 Å, b = 5.052 Å, c = 6.946 Å
Zr ×4 at 0.0000 0.7500 0.8767; neighbours 6 Fe at 2.87–2.94 Å, 6 Co at 2.88–2.91 Å, 4 Zr at 3.01–3.05 Å
Fe ×4 at 0.2500 0.7500 0.2500; neighbours 2 Fe at 2.44 Å, 4 Co at 2.47 Å, 6 Zr at 2.87–2.94 Å
Co ×4 at 0.5000 0.0000 0.0000; neighbours 4 Fe at 2.47 Å, 2 Co at 2.53 Å, 6 Zr at 2.88–2.91 Å
Volume 42.9 Å³ per formula unit, formation energy −87 kJ/mol

---

### NaSi
Space group C2/c (No. 15), 32 atoms in the conventional cell
Cell: a = 11.999 Å, b = 6.445 Å, c = 10.978 Å, β = 118.06 °
Na ×8 at 0.8660 0.4078 0.0472; neighbours 5 Si at 2.85–3.22 Å, 8 Na at 3.20–4.09 Å
Na ×8 at 0.3539 0.6684 0.3570; neighbours 6 Si at 3.00–3.42 Å, 8 Na at 3.38–4.08 Å
Si ×8 at 0.0967 0.9570 0.3584; neighbours 3 Si at 2.39–2.42 Å, 5 Na at 3.00–3.21 Å
Si ×8 at 0.0643 0.6995 0.1889; neighbours 3 Si at 2.39–2.48 Å, 6 Na at 2.85–3.42 Å
Volume 46.8 Å³ per formula unit, formation energy −4 kJ/mol

---

### Na3CoSiCO7
Space group P2_1/m (No. 11), 26 atoms in the conventional cell
Cell: a = 5.103 Å, b = 6.277 Å, c = 9.133 Å, β = 90.58 °
Na ×2 at 0.7304 0.7500 0.4116; neighbours 6 O at 2.33–2.71 Å
Na ×4 at 0.2389 0.4973 0.2464; neighbours 7 O at 2.23–2.70 Å
Co ×2 at 0.6977 0.2500 0.1355; neighbours 5 O at 1.90–2.20 Å
Si ×2 at 0.8168 0.7500 0.0781; neighbours 4 O at 1.61–1.64 Å
C ×2 at 0.7632 0.2500 0.4423; neighbours 3 O at 1.27–1.29 Å
O ×2 at 0.2614 0.7500 0.4176; neighbours 1 C at 1.29 Å, 4 Na at 2.23–2.71 Å
O ×2 at 0.5540 0.2500 0.3615; neighbours 1 C at 1.29 Å, 1 Co at 2.20 Å, 3 Na at 2.46–2.54 Å
O ×2 at 0.9897 0.2500 0.3847; neighbours 1 C at 1.27 Å, 3 Na at 2.33–2.38 Å
O ×4 at 0.7494 0.5427 0.1801; neighbours 1 Si at 1.64 Å, 1 Co at 1.90 Å, 3 Na at 2.49–2.70 Å
O ×2 at 0.1329 0.7500 0.0523; neighbours 1 Si at 1.63 Å, 1 Co at 1.93 Å, 2 Na at 2.44 Å
O ×2 at 0.3380 0.2500 0.0768; neighbours 1 Si at 1.61 Å, 1 Co at 1.91 Å, 2 Na at 2.25 Å
Volume 146.3 Å³ per formula unit, formation energy −2625 kJ/mol

---

### LiCr3P3O13
Space group P2_1/m (No. 11), 40 atoms in the conventional cell
Cell: a = 7.202 Å, b = 6.218 Å, c = 10.291 Å, β = 100.24 °
Li ×2 at 0.6218 0.2500 0.1427; neighbours 5 O at 1.95–2.31 Å
Cr ×2 at 0.3604 0.7500 0.1988; neighbours 6 O at 1.75–2.04 Å
Cr ×2 at 0.7654 0.7500 0.4475; neighbours 5 O at 1.88–1.96 Å
Cr ×2 at 0.0000 0.5000 0.0000; neighbours 6 O at 1.94–2.01 Å
P ×2 at 0.2148 0.7500 0.4796; neighbours 4 O at 1.52–1.55 Å
P ×2 at 0.7343 0.7500 0.7704; neighbours 4 O at 1.50–1.58 Å
P ×2 at 0.3067 0.2500 0.8786; neighbours 4 O at 1.52–1.54 Å
O ×2 at 0.3547 0.2500 0.7386; neighbours 1 P at 1.54 Å, 2 Cr at 1.96–2.04 Å
O ×4 at 0.7344 0.4461 0.4338; neighbours 1 P at 1.52 Å, 1 Cr at 1.91 Å
O ×2 at 0.7966 0.7500 0.6390; neighbours 1 P at 1.50 Å, 1 Cr at 1.94 Å
O ×4 at 0.2029 0.4558 0.9016; neighbours 1 P at 1.52 Å, 1 Cr at 1.94 Å, 1 Li at 2.31 Å
O ×2 at 0.6577 0.2500 0.6273; neighbours 1 P at 1.55 Å, 1 Cr at 1.82 Å
O ×2 at 0.8634 0.2500 0.9017; neighbours 3 Cr at 1.75–2.01 Å
O ×2 at 0.0102 0.7500 0.4073; neighbours 1 P at 1.53 Å, 1 Cr at 1.88 Å
O ×4 at 0.6162 0.9416 0.7990; neighbours 1 P at 1.52 Å, 1 Cr at 1.92 Å, 1 Li at 2.25 Å
O ×2 at 0.5106 0.2500 0.9560; neighbours 1 P at 1.54 Å, 1 Li at 1.95 Å, 1 Cr at 1.98 Å
O ×2 at 0.0840 0.2500 0.1176; neighbours 1 P at 1.58 Å, 2 Cr at 2.00 Å
Volume 226.8 Å³ per formula unit, formation energy −4643 kJ/mol

---

### ZnNiP2O7
Space group P-1 (No. 2), 22 atoms in the conventional cell
Cell: a = 5.459 Å, b = 6.300 Å, c = 7.279 Å, α = 82.34 °, β = 87.17 °, γ = 71.84 °
Zn ×2 at 0.3222 0.6549 0.6571; neighbours 6 O at 2.00–2.21 Å
Ni ×2 at 0.2638 0.1611 0.1967; neighbours 5 O at 1.97–2.09 Å
P ×2 at 0.1910 0.6859 0.0941; neighbours 4 O at 1.49–1.59 Å
P ×2 at 0.2313 0.1955 0.6105; neighbours 4 O at 1.51–1.57 Å
O ×2 at 0.0942 0.6922 0.8998; neighbours 1 P at 1.52 Å, 1 Ni at 2.00 Å, 1 Zn at 2.11 Å
O ×2 at 0.3084 0.8672 0.1118; neighbours 1 P at 1.49 Å, 1 Ni at 1.97 Å
O ×2 at 0.3597 0.4499 0.1662; neighbours 1 P at 1.52 Å, 1 Ni at 2.03 Å, 1 Zn at 2.09 Å
O ×2 at 0.6077 0.6466 0.4297; neighbours 1 P at 1.51 Å, 2 Zn at 2.00–2.21 Å
O ×2 at 0.0619 0.2078 0.4466; neighbours 1 P at 1.52 Å, 1 Ni at 2.09 Å, 1 Zn at 2.14 Å
O ×2 at 0.0639 0.2789 0.7832; neighbours 2 P at 1.57–1.59 Å
O ×2 at 0.6086 0.0459 0.3263; neighbours 1 P at 1.52 Å, 1 Ni at 2.03 Å, 1 Zn at 2.05 Å
Volume 117.9 Å³ per formula unit, formation energy −2376 kJ/mol